# Relaxed crystal structures (computed, ±5 kJ/mol per atom)

Fe15Ti13O42
Space group P1 (No. 1), 70 atoms in the conventional cell
Cell: a = 8.774 Å, b = 9.029 Å, c = 9.755 Å, α = 104.45 °, β = 98.64 °, γ = 99.27 °
Ti: neighbours 6 O at 1.84–2.16 Å
Fe: neighbours 6 O at 1.93–2.23 Å
O: neighbours 1 to 2 Ti at 1.84–2.16 Å, 2 to 3 Fe at 1.93–2.23 Å
Volume 723.8 Å³ per formula unit, formation energy -16937 kJ/mol

Li5Ni6P8O28
Space group P-1 (No. 2), 47 atoms in the conventional cell
Cell: a = 6.253 Å, b = 8.250 Å, c = 9.878 Å, α = 108.16 °, β = 90.37 °, γ = 92.82 °
Li ×2 at 0.0199 0.1689 0.6066
Li ×2 at 0.0976 0.6132 0.1195
Li ×1 at 0.5000 0.5000 0.5000
Ni ×1 at 0.0000 0.5000 0.5000
Ni ×2 at 0.3029 0.8891 0.6438
Ni ×2 at 0.3598 0.8835 0.0604
Ni ×1 at 0.5000 0.5000 0.0000
P ×2 at 0.1501 0.2052 0.0151
P ×2 at 0.1900 0.1786 0.3097
P ×2 at 0.2659 0.5417 0.7439
P ×2 at 0.4754 0.7549 0.3219
O ×2 at 0.0486 0.8398 0.0786
O ×2 at 0.0208 0.0830 0.3704
O ×2 at 0.0773 0.4219 0.7408
O ×2 at 0.0801 0.1996 0.1684
O ×2 at 0.2224 0.3873 0.0267
O ×2 at 0.2454 0.3544 0.4094
O ×2 at 0.2462 0.6491 0.6444
O ×2 at 0.2986 0.8076 0.4262
O ×2 at 0.3510 0.6436 0.8921
O ×2 at 0.3247 0.1293 0.6473
O ×2 at 0.3228 0.0747 0.9655
O ×2 at 0.3969 0.7100 0.1661
O ×2 at 0.3904 0.0782 0.2596
O ×2 at 0.4597 0.4256 0.6688
Volume 483.5 Å³ per formula unit, formation energy -10325 kJ/mol

Cs3GaO3
Space group C2/m (No. 12), 28 atoms in the conventional cell
Cell: a = 7.638 Å, b = 11.993 Å, c = 7.171 Å, β = 105.47 °
Cs ×4 at 0.3709 0.0000 0.6615
Cs ×4 at 0.5000 0.2990 0.5000
Cs ×4 at 0.5000 0.2385 0.0000
Ga ×4 at 0.1575 0.0000 0.1503
O ×4 at 0.0992 0.0000 0.8713
O ×8 at 0.2740 0.8735 0.2667
Volume 158.3 Å³ per formula unit, formation energy -1232 kJ/mol

Er3Ga2Ge3
Space group Cmcm (No. 63), 32 atoms in the conventional cell
Cell: a = 9.225 Å, b = 7.348 Å, c = 9.357 Å
Er ×4 at 0.5000 0.6543 0.2500
Er ×8 at 0.8017 0.5000 0.0000
Ga ×8 at 0.5000 0.3230 0.0498
Ge ×8 at 0.2972 0.2920 0.2500
Ge ×4 at 0.5000 0.0427 0.2500
Volume 158.6 Å³ per formula unit, formation energy -623 kJ/mol

CaMgC2O6
Space group R32 (No. 155), 60 atoms in the conventional cell
Cell: a = 4.785 Å, c = 31.947 Å
Ca ×6 at 0.0000 0.0000 0.6198
Mg ×6 at 0.6667 0.3333 0.4629
C ×3 at 0.3333 0.6667 0.6667
C ×3 at 0.0000 0.0000 0.5000
C ×6 at 0.6667 0.3333 0.5756
O ×9 at 0.0000 0.2687 0.5000
O ×9 at 0.3333 0.9342 0.6667
O ×18 at 0.5776 0.9531 0.4238
Volume 105.6 Å³ per formula unit, formation energy -2340 kJ/mol

HoMoC2
Space group Pnma (No. 62), 16 atoms in the conventional cell
Cell: a = 5.647 Å, b = 3.334 Å, c = 10.742 Å
Ho ×4 at 0.5867 0.7500 0.8626
Mo ×4 at 0.9020 0.7500 0.1092
C ×4 at 0.6597 0.7500 0.2467
C ×4 at 0.2285 0.7500 0.9869
Volume 50.6 Å³ per formula unit, formation energy -144 kJ/mol